Crystal structures (computed, from a machine-learned potential, ±5 kJ/mol per atom)

MgB2H8
Space group I4_1/amd (No. 141), 88 atoms in the conventional cell, origin choice 2
Cell: a = 8.226 Å, c = 10.342 Å
Mg ×4 at 0.5000 0.2500 0.1250
Mg ×4 at 0.5000 0.7500 0.3750
B ×16 at 0.7655 0.2500 0.0200
H ×32 at 0.8374 0.3738 0.9907
H ×16 at 0.8631 0.7500 0.4617
H ×16 at 0.7505 0.2500 0.1372
Volume 87.5 Å³ per formula unit, formation energy -249 kJ/mol

Mg4B8H31
Space group P1 (No. 1), 43 atoms in the conventional cell
Cell: a = 8.033 Å, b = 8.108 Å, c = 9.920 Å, α = 89.97 °, β = 89.76 °, γ = 89.95 °
Mg ×1 at 0.8870 0.5058 0.2528
Mg ×1 at 0.3836 0.9941 0.7538
Mg ×1 at 0.8867 0.0036 0.0059
Mg ×1 at 0.3863 0.4964 0.5043
B ×1 at 0.3869 0.7218 0.6588
B ×1 at 0.1024 0.9968 0.8391
B ×1 at 0.6514 0.9966 0.8580
B ×1 at 0.8874 0.7785 0.1601
B ×1 at 0.8875 0.2380 0.1517
B ×1 at 0.1564 0.5027 0.3529
B ×1 at 0.6154 0.5031 0.3509
B ×1 at 0.3873 0.2620 0.6511
H ×1 at 0.7232 0.1245 0.8845
H ×1 at 0.8890 0.7561 0.2812
H ×1 at 0.7597 0.1651 0.1249
H ×1 at 0.1393 0.5069 0.2312
H ×1 at 0.5410 0.6281 0.3819
H ×1 at 0.2595 0.3351 0.6235
H ×1 at 0.3865 0.8484 0.5918
H ×1 at 0.6360 0.9926 0.7362
H ×1 at 0.1172 0.9920 0.7183
H ×1 at 0.8894 0.2554 0.2733
H ×1 at 0.0148 0.8522 0.1319
H ×1 at 0.5422 0.3755 0.3760
H ×1 at 0.2299 0.6279 0.3842
H ×1 at 0.5144 0.6481 0.6306
H ×1 at 0.3883 0.2453 0.7729
H ×1 at 0.0643 0.8699 0.8945
H ×1 at 0.7254 0.8716 0.8900
H ×1 at 0.7598 0.8531 0.1350
H ×1 at 0.8864 0.3662 0.0869
H ×1 at 0.0633 0.1278 0.8873
H ×1 at 0.5201 0.9976 0.9215
H ×1 at 0.0150 0.1654 0.1216
H ×1 at 0.8862 0.6530 0.0919
H ×1 at 0.0268 0.5010 0.4177
H ×1 at 0.6349 0.5074 0.2293
H ×1 at 0.5149 0.3340 0.6208
H ×1 at 0.2593 0.6481 0.6322
H ×1 at 0.2292 0.3751 0.3786
H ×1 at 0.7437 0.5012 0.4164
H ×1 at 0.3873 0.7427 0.7801
H ×1 at 0.3862 0.1333 0.5871
Volume 646.1 Å³ per formula unit, formation energy -799 kJ/mol

MgB2H7
Space group P1 (No. 1), 40 atoms in the conventional cell
Cell: a = 7.207 Å, b = 8.030 Å, c = 9.464 Å, α = 100.20 °, β = 99.61 °, γ = 103.05 °
Mg ×1 at 0.9477 0.6981 0.3821
Mg ×1 at 0.3455 0.0970 0.8037
Mg ×1 at 0.3471 0.6140 0.0387
Mg ×1 at 0.9694 0.3001 0.7015
B ×1 at 0.1883 0.3090 0.9208
B ×1 at 0.3428 0.8568 0.9166
B ×1 at 0.6487 0.6179 0.2029
B ×1 at 0.3052 0.3977 0.8134
B ×1 at 0.1656 0.7121 0.2178
B ×1 at 0.9247 0.4999 0.5469
B ×1 at 0.0360 0.9685 0.5746
B ×1 at 0.6492 0.1769 0.7344
H ×1 at 0.3645 0.8492 0.7905
H ×1 at 0.7081 0.7567 0.2943
H ×1 at 0.4614 0.5044 0.8545
H ×1 at 0.0928 0.5979 0.1062
H ×1 at 0.0762 0.5705 0.5157
H ×1 at 0.0707 0.9683 0.7046
H ×1 at 0.6378 0.1444 0.8542
H ×1 at 0.4907 0.8381 0.9873
H ×1 at 0.0281 0.2054 0.8881
H ×1 at 0.7533 0.5182 0.2114
H ×1 at 0.9488 0.5453 0.6797
H ×1 at 0.3285 0.7988 0.2216
H ×1 at 0.4934 0.1424 0.6467
H ×1 at 0.1608 0.9240 0.5157
H ×1 at 0.3227 0.9972 0.9781
H ×1 at 0.6450 0.6545 0.0835
H ×1 at 0.2529 0.3775 0.6811
H ×1 at 0.1945 0.7464 0.9113
H ×1 at 0.2477 0.3396 0.0520
H ×1 at 0.4918 0.5448 0.2230
H ×1 at 0.0602 0.8112 0.2248
H ×1 at 0.7809 0.5395 0.4919
H ×1 at 0.0274 0.1096 0.5483
H ×1 at 0.7439 0.0855 0.6800
H ×1 at 0.1792 0.6381 0.3199
H ×1 at 0.8960 0.3419 0.5002
H ×1 at 0.7198 0.3342 0.7555
H ×1 at 0.8746 0.8682 0.5305
Volume 128.2 Å³ per formula unit, formation energy -199 kJ/mol

Mg2B4H15
Space group P1 (No. 1), 42 atoms in the conventional cell
Cell: a = 7.077 Å, b = 7.695 Å, c = 10.213 Å, α = 94.04 °, β = 97.20 °, γ = 90.80 °
Mg ×1 at 0.9176 0.4727 0.2294
Mg ×1 at 0.5952 0.0381 0.7716
Mg ×1 at 0.0831 0.9622 0.0186
Mg ×1 at 0.7047 0.5175 0.5145
B ×1 at 0.6363 0.2767 0.6364
B ×1 at 0.8132 0.1036 0.9579
B ×1 at 0.3159 0.9634 0.8748
B ×1 at 0.9539 0.2273 0.0864
B ×1 at 0.0540 0.7200 0.1387
B ×1 at 0.0166 0.4181 0.4668
B ×1 at 0.6071 0.5765 0.2810
B ×1 at 0.6202 0.7781 0.6309
H ×1 at 0.1587 0.8969 0.8383
H ×1 at 0.8807 0.2181 0.1886
H ×1 at 0.1539 0.6217 0.2023
H ×1 at 0.8675 0.3458 0.4120
H ×1 at 0.5195 0.6912 0.2309
H ×1 at 0.7134 0.8060 0.7395
H ×1 at 0.5179 0.2749 0.7134
H ×1 at 0.4329 0.8539 0.8576
H ×1 at 0.8833 0.6914 0.1306
H ×1 at 0.9610 0.3753 0.0510
H ×1 at 0.5156 0.5066 0.3583
H ×1 at 0.1049 0.4808 0.3848
H ×1 at 0.7212 0.1421 0.6224
H ×1 at 0.7326 0.7785 0.5499
H ×1 at 0.7982 0.9447 0.9701
H ×1 at 0.3268 0.0921 0.8129
H ×1 at 0.8718 0.1162 0.8505
H ×1 at 0.0965 0.7043 0.0262
H ×1 at 0.6527 0.1578 0.9559
H ×1 at 0.3444 0.0132 0.9925
H ×1 at 0.0850 0.8657 0.1942
H ×1 at 0.1230 0.1923 0.1182
H ×1 at 0.9836 0.5425 0.5422
H ×1 at 0.6379 0.4598 0.1986
H ×1 at 0.5023 0.8871 0.6020
H ×1 at 0.7543 0.3896 0.6808
H ×1 at 0.1103 0.3127 0.5241
H ×1 at 0.7577 0.6408 0.3399
H ×1 at 0.5485 0.3023 0.5289
H ×1 at 0.5324 0.6414 0.6331
Volume 275.1 Å³ per formula unit, formation energy -443 kJ/mol

MgB2H6
Space group P2_1/c (No. 14), 36 atoms in the conventional cell
Cell: a = 5.117 Å, b = 8.025 Å, c = 8.162 Å, β = 105.60 °
Mg ×4 at 0.1308 0.3362 0.6514
B ×4 at 0.7105 0.7435 0.5639
B ×4 at 0.9906 0.8780 0.1814
H ×4 at 0.1425 0.8239 0.3141
H ×4 at 0.5561 0.6514 0.4623
H ×4 at 0.8436 0.0928 0.9003
H ×4 at 0.1045 0.5076 0.2782
H ×4 at 0.2218 0.3575 0.0166
H ×4 at 0.4380 0.1906 0.3601
Volume 80.7 Å³ per formula unit, formation energy -181 kJ/mol

MgB2H8
Space group I4_1/acd (No. 142), 88 atoms in the conventional cell, origin choice 2
Cell: a = 7.454 Å, c = 12.382 Å
Mg ×8 at 0.0000 0.2500 0.1250
B ×16 at 0.2500 0.7134 0.0000
H ×32 at 0.2563 0.8098 0.9206
H ×32 at 0.3815 0.6164 0.9973
Volume 86.0 Å³ per formula unit, formation energy -252 kJ/mol
Same arrangement of atoms: MnB2H8

* * *

Crystal structure

### MgB2H8
Space group P-3m1 (No. 164), 11 atoms in the conventional cell
Cell: a = 4.252 Å, c = 5.375 Å
Mg ×1 at 0.0000 0.0000 0.0000; neighbours 12 H at 2.01–2.46 Å, 6 B at 2.67 Å
B ×2 at 0.6667 0.3333 0.8025; neighbours 4 H at 1.21 Å, 3 Mg at 2.67 Å
H ×6 at 0.3597 0.1799 0.7175; neighbours 1 B at 1.22 Å, 1 Mg at 2.01 Å
H ×2 at 0.6667 0.3333 0.0277; neighbours 1 B at 1.21 Å, 3 Mg at 2.46 Å
Volume 84.1 Å³ per formula unit, formation energy -231 kJ/mol